## Relaxed crystal structures (computed, machine-learned potential, ±3 kJ/mol per atom)

### CoN6Br2O2
Space group P-1 (No. 2), 22 atoms in the conventional cell
Cell: a = 5.853 Å, b = 7.288 Å, c = 8.952 Å, α = 111.84 °, β = 92.76 °, γ = 101.26 °
Co ×2 at 0.2343 0.9686 0.2455
Br ×2 at 0.7089 0.0937 0.4364
Br ×2 at 0.0890 0.2263 0.0781
N ×2 at 0.6231 0.4789 0.2902
N ×2 at 0.0551 0.7714 0.2334
N ×2 at 0.1228 0.1961 0.2699
N ×2 at 0.5435 0.9622 0.2339
N ×2 at 0.2125 0.8984 0.0067
N ×2 at 0.2969 0.1006 0.4864
O ×2 at 0.7982 0.4754 0.3627
O ×2 at 0.5820 0.4960 0.1646
Volume 172.3 Å³ per formula unit, formation energy 1649 kJ/mol

### LiNiO2
Space group P1 (No. 1), 20 atoms in the conventional cell
Cell: a = 5.377 Å, b = 5.846 Å, c = 6.422 Å, α = 98.72 °, β = 99.84 °, γ = 112.01 °
Li ×1 at 0.7568 0.3856 0.9266
Li ×1 at 0.8603 0.7983 0.2842
Li ×1 at 0.4646 0.4547 0.4922
Li ×1 at 0.1460 0.2011 0.7075
Li ×1 at 0.2557 0.6207 0.0696
Ni ×1 at 0.0510 0.7362 0.6993
Ni ×1 at 0.4997 0.0001 0.5022
Ni ×1 at 0.6989 0.9154 0.8981
Ni ×1 at 0.3040 0.0931 0.1069
Ni ×1 at 0.9465 0.2646 0.2974
O ×1 at 0.8003 0.9095 0.6373
O ×1 at 0.5865 0.9230 0.1725
O ×1 at 0.3229 0.5731 0.7094
O ×1 at 0.0493 0.2696 0.0163
O ×1 at 0.2473 0.6300 0.4870
O ×1 at 0.7577 0.3740 0.5140
O ×1 at 0.9418 0.7483 0.9800
O ×1 at 0.6749 0.4314 0.2926
O ×1 at 0.4396 0.0705 0.8153
O ×1 at 0.1962 0.1008 0.3916
Volume 35.8 Å³ per formula unit, formation energy -508 kJ/mol

### Ba2ZnSe3
Space group Pnma (No. 62), 24 atoms in the conventional cell
Cell: a = 9.074 Å, b = 4.381 Å, c = 17.568 Å
Ba ×4 at 0.2512 0.2500 0.5435
Ba ×4 at 0.4196 0.2500 0.2872
Zn ×4 at 0.3641 0.2500 0.8649
Se ×4 at 0.0040 0.2500 0.3993
Se ×4 at 0.1237 0.2500 0.9287
Se ×4 at 0.3168 0.2500 0.7265
Volume 174.6 Å³ per formula unit, formation energy -1107 kJ/mol

## Relaxed crystal structure (±0.05 eV/atom)

### RbTaN2
Space group Pbca (No. 61), 64 atoms in the conventional cell
Cell: a = 5.981 Å, b = 12.059 Å, c = 16.954 Å
Rb ×8 at 0.2107 0.7432 0.8144; neighbours 8 N at 3.09–3.52 Å
Rb ×8 at 0.2466 0.5045 0.4391; neighbours 8 N at 2.94–3.76 Å
Ta ×8 at 0.2763 0.2610 0.0635; neighbours 4 N at 1.93 Å
Ta ×8 at 0.7556 0.0051 0.3112; neighbours 4 N at 1.93 Å
N ×8 at 0.4485 0.5169 0.7788; neighbours 2 Ta at 1.93 Å, 4 Rb at 2.97–3.52 Å
N ×8 at 0.7982 0.1531 0.3524; neighbours 2 Ta at 1.93 Å, 4 Rb at 3.09–3.58 Å
N ×8 at 0.4331 0.7862 0.4831; neighbours 2 Ta at 1.93 Å, 4 Rb at 2.94–3.65 Å
N ×8 at 0.3295 0.8990 0.1074; neighbours 2 Ta at 1.93 Å, 4 Rb at 2.94–3.76 Å
Volume 76.4 Å³ per formula unit, formation energy −0.910 eV/atom